Mixtures of solids and their lowest-energy products at 0 K (computed, from a machine-learned potential)

NdN + TbN: no products of lower energy found
CeO2 + Ta2O5: no products of lower energy found
30 MoS2 + 40 Sm → 24 Mo + 13 Sm3S4 + SmMo6S8   -3520 ± 30 kcal/mol
MnF4 + Hf → Mn + HfF4   -199 ± 3 kcal/mol
3 Nb2O5 + 10 Ho → 6 Nb + 5 Ho2O3   -880 ± 14 kcal/mol
CrN + Mn: no products of lower energy found
RbF + Nb: no products of lower energy found
RbBr + TbBr3: no products of lower energy found


OsBr4 + WBr6: no products of lower energy found
GdBr3 + CoBr2: no products of lower energy found
3 SiO2 + 4 Tb -> 3 Si + 2 Tb2O3   -953 ± 20 kJ/mol
4 PI3 + 4 Ir -> 3 I2 + 2 IrI3 + 2 IrP2   -484 ± 40 kJ/mol
TbF3 + AlF3: no products of lower energy found
BaI2 + AgI: no products of lower energy found
EuBr2 + PmBr3: no products of lower energy found
PBr5 + ScBr3: no products of lower energy found
Li2O + Ga: no products of lower energy found
3 SiF4 + 4 Er -> 3 Si + 4 ErF3   -1864 ± 40 kJ/mol